Crystal structures (computed, from a machine-learned potential, ±0.7 kcal/mol per atom)

Na3Ag3W2O6F6
Space group R-3 (No. 148), 60 atoms in the conventional cell
Cell: a = 5.722 Å, c = 28.441 Å
Na ×6 at 0.0000 0.0000 0.8642; neighbours 6 F at 2.30–2.44 Å
Na ×3 at 0.6667 0.3333 0.8333; neighbours 6 F at 2.29 Å
Ag ×3 at 0.3333 0.6667 0.6667; neighbours 6 O at 2.43 Å
Ag ×6 at 0.6667 0.3333 0.9652; neighbours 3 O at 2.28 Å
W ×6 at 0.0000 0.0000 0.7453; neighbours 3 O at 1.78 Å, 3 F at 2.07 Å
O ×18 at 0.2583 0.2942 0.7175; neighbours 1 W at 1.78 Å, 2 Ag at 2.28–2.43 Å
F ×18 at 0.5736 0.9417 0.8708; neighbours 1 W at 2.07 Å, 3 Na at 2.29–2.44 Å
Volume 268.8 Å³ per formula unit, formation energy -997 kcal/mol

---

Na2AgPdF6
Space group P-1 (No. 2), 10 atoms in the conventional cell
Cell: a = 5.591 Å, b = 5.600 Å, c = 6.285 Å, α = 66.58 °, β = 65.42 °, γ = 61.51 °
Na ×2 at 0.3055 0.3132 0.0864; neighbours 6 F at 2.20–2.40 Å
Ag ×1 at 0.5000 0.5000 0.5000; neighbours 6 F at 2.27–2.58 Å
Pd ×1 at 0.0000 0.0000 0.0000; neighbours 6 F at 1.95–2.17 Å
F ×2 at 0.1035 0.3260 0.8109; neighbours 1 Pd at 1.95 Å, 2 Na at 2.26–2.39 Å, 1 Ag at 2.57 Å
F ×2 at 0.3607 0.7119 0.7962; neighbours 1 Pd at 2.17 Å, 2 Na at 2.20–2.31 Å, 1 Ag at 2.27 Å
F ×2 at 0.2523 0.9039 0.1857; neighbours 1 Pd at 1.95 Å, 2 Na at 2.26–2.40 Å, 1 Ag at 2.58 Å
Volume 152.3 Å³ per formula unit, formation energy -446 kcal/mol

---

Na2AgRuF6
Space group P1 (No. 1), 10 atoms in the conventional cell
Cell: a = 5.616 Å, b = 5.667 Å, c = 5.984 Å, α = 61.95 °, β = 62.24 °, γ = 60.69 °
Na ×1 at 0.7059 0.6920 0.9042; neighbours 6 F at 2.21–2.43 Å
Na ×1 at 0.2098 0.2193 0.3593; neighbours 6 F at 2.23–2.47 Å
Ag ×1 at 0.4963 0.4974 0.5185; neighbours 6 F at 2.32–2.61 Å
Ru ×1 at 0.0077 0.0107 0.9725; neighbours 6 F at 1.97–2.04 Å
F ×1 at 0.2444 0.9228 0.1835; neighbours 1 Ru at 1.98 Å, 2 Na at 2.26–2.43 Å, 1 Ag at 2.57 Å
F ×1 at 0.6510 0.2411 0.1814; neighbours 1 Ru at 1.98 Å, 2 Na at 2.24–2.38 Å, 1 Ag at 2.61 Å
F ×1 at 0.8197 0.0808 0.7287; neighbours 1 Ru at 1.97 Å, 2 Na at 2.22–2.42 Å, 1 Ag at 2.36 Å
F ×1 at 0.0889 0.3744 0.7237; neighbours 1 Ru at 2.02 Å, 2 Na at 2.21–2.41 Å, 1 Ag at 2.32 Å
F ×1 at 0.9111 0.6456 0.1915; neighbours 1 Ru at 2.04 Å, 2 Na at 2.23–2.34 Å, 1 Ag at 2.47 Å
F ×1 at 0.3651 0.8160 0.7368; neighbours 1 Ru at 1.97 Å, 2 Na at 2.23–2.47 Å, 1 Ag at 2.35 Å
Volume 139.5 Å³ per formula unit, formation energy -488 kcal/mol

Crystal structures (±3 kJ/mol per atom)

### Na2AgVF6
Space group Fm-3m (No. 225), 40 atoms in the conventional cell
Cell: a = 8.486 Å
Na ×8 at 0.7500 0.2500 0.2500
V ×4 at 0.5000 0.0000 0.5000; neighbours 6 F at 1.92 Å
Ag ×4 at 0.0000 0.0000 0.5000; neighbours 6 F at 2.33 Å
F ×24 at 0.7258 0.0000 0.5000; neighbours 1 V at 1.92 Å, 1 Ag at 2.33 Å
Volume 152.8 Å³ per formula unit, formation energy -2476 kJ/mol

---

### NaAgZr2F11
Space group P-1 (No. 2), 15 atoms in the conventional cell
Cell: a = 5.678 Å, b = 5.841 Å, c = 7.802 Å, α = 111.41 °, β = 96.08 °, γ = 106.03 °
Na ×1 at 0.0000 0.0000 0.0000; neighbours 6 F at 2.21–2.53 Å
Zr ×2 at 0.5064 0.7364 0.2299; neighbours 7 F at 1.95–2.15 Å
Ag ×1 at 0.0000 0.5000 0.5000; neighbours 6 F at 2.04–2.39 Å
F ×2 at 0.2586 0.8392 0.1111; neighbours 1 Zr at 1.95 Å, 1 Na at 2.21 Å
F ×2 at 0.3392 0.3445 0.0150; neighbours 2 Zr at 2.14 Å, 1 Na at 2.33 Å
F ×2 at 0.7695 0.4813 0.6815; neighbours 1 Ag at 2.04 Å, 1 Zr at 2.08 Å
F ×2 at 0.7956 0.0556 0.2778; neighbours 1 Zr at 2.00 Å, 1 Ag at 2.39 Å, 1 Na at 2.53 Å
F ×2 at 0.7451 0.6055 0.3462; neighbours 1 Zr at 2.02 Å, 1 Ag at 2.14 Å
F ×1 at 0.5000 0.0000 0.5000; neighbours 2 Zr at 2.12 Å
Volume 225.3 Å³ per formula unit, formation energy -4761 kJ/mol